Crystal structure (computed, machine-learned potential, ±5 kJ/mol per atom)

### Fe3Ni2
Space group P4/mmm (No. 123), 10 atoms in the conventional cell
Cell: a = 2.496 Å, c = 18.216 Å
Fe ×2; neighbours 12 Fe at 2.50–3.53 Å, 4 Ni at 2.51 Å
Fe ×2; neighbours 8 Fe at 2.50–3.53 Å, 8 Ni at 2.52 Å
Fe ×1; neighbours 8 Fe at 2.50–3.53 Å, 8 Ni at 2.52 Å
Fe ×1; neighbours 16 Fe at 2.50–3.53 Å
Ni ×2; neighbours 4 Ni at 2.50 Å, 8 Fe at 2.51 Å
Ni ×2; neighbours 4 Ni at 2.50 Å, 8 Fe at 2.52 Å
Volume 56.7 Å³ per formula unit, formation energy -19 kJ/mol